# Crystal structures (calculated, from a machine-learned potential, ±0.05 eV per atom)

Ti2VMo
Space group Immm (No. 71), 8 atoms in the conventional cell
Cell: a = 3.165 Å, b = 4.506 Å, c = 8.800 Å
Ti ×4 at 0.0000 0.5000 0.7357
V ×2 at 0.0000 0.0000 0.5000
Mo ×2 at 0.0000 0.0000 0.0000
Volume 62.7 Å³ per formula unit, formation energy 0.10 eV per formula unit

TiVMo2
Space group P4/mmm (No. 123), 4 atoms in the conventional cell
Cell: a = 4.397 Å, c = 3.107 Å
Ti ×1 at 0.5000 0.5000 0.0000
V ×1 at 0.0000 0.0000 0.0000
Mo ×2 at 0.0000 0.5000 0.5000
Volume 60.1 Å³ per formula unit, formation energy -0.11 eV per formula unit

* * *

# Crystal structures (±0.07 eV/atom)

### Ti2MoW
Space group Fm-3m (No. 225), 16 atoms in the conventional cell
Cell: a = 6.323 Å
Ti ×8 at 0.7500 0.7500 0.7500; neighbours 4 W at 2.74 Å, 4 Mo at 2.74 Å, 6 Ti at 3.16 Å
Mo ×4 at 0.0000 0.0000 0.0000; neighbours 8 Ti at 2.74 Å, 6 W at 3.16 Å
W ×4 at 0.0000 0.5000 0.0000; neighbours 8 Ti at 2.74 Å, 6 Mo at 3.16 Å
Volume 63.2 Å³ per formula unit, formation energy 0.112 eV/atom

### TiMoW2
Space group P4/mmm (No. 123), 4 atoms in the conventional cell
Cell: a = 4.458 Å, c = 3.148 Å
Ti ×1 at 0.5000 0.5000 0.0000; neighbours 8 W at 2.73 Å, 2 Ti at 3.15 Å, 4 Mo at 3.15 Å
Mo ×1 at 0.0000 0.0000 0.0000; neighbours 8 W at 2.73 Å, 2 Mo at 3.15 Å, 4 Ti at 3.15 Å
W ×2 at 0.5000 0.0000 0.5000; neighbours 4 Ti at 2.73 Å, 4 Mo at 2.73 Å, 6 W at 3.15 Å
Volume 62.5 Å³ per formula unit, formation energy 0.018 eV/atom

### Ti2MoZn
Space group Pm (No. 6), 4 atoms in the conventional cell
Cell: a = 2.737 Å, b = 4.553 Å, c = 5.188 Å, β = 100.89 °
Ti ×1 at 0.6039 0.0000 0.5109; neighbours 4 Zn at 2.69–3.27 Å, 4 Mo at 2.70–3.13 Å, 6 Ti at 2.74–3.13 Å
Ti ×1 at 0.8925 0.5000 0.2521; neighbours 4 Mo at 2.57–3.18 Å, 6 Ti at 2.74–3.13 Å, 4 Zn at 2.77–3.16 Å
Zn ×1 at 0.1518 0.0000 0.0037; neighbours 8 Ti at 2.69–3.27 Å, 2 Zn at 2.74 Å, 4 Mo at 2.78–3.28 Å
Mo ×1 at 0.3517 0.5000 0.7333; neighbours 8 Ti at 2.57–3.18 Å, 2 Mo at 2.74 Å, 4 Zn at 2.78–3.28 Å
Volume 63.5 Å³ per formula unit, formation energy 0.019 eV/atom

### U2Mo
Space group I4/mmm (No. 139), 6 atoms in the conventional cell
Cell: a = 3.395 Å, c = 9.861 Å
U ×4 at 0.5000 0.5000 0.8229; neighbours 17 U at 2.80–4.87 Å, 5 Mo at 2.97–3.18 Å
Mo ×2 at 0.0000 0.0000 0.0000; neighbours 10 U at 2.97–3.18 Å, 4 Mo at 3.40 Å
Volume 56.8 Å³ per formula unit, formation energy 0.059 eV/atom